# Crystal structures (computed, from a machine-learned potential, ±5 kJ/mol per atom)

ZrN
Space group P6_3/mmc (No. 194), 4 atoms in the conventional cell
Cell: a = 3.762 Å, c = 4.543 Å
Zr ×2 at 0.6667 0.3333 0.7500; neighbours 5 N at 2.17–2.27 Å
N ×2 at 0.6667 0.3333 0.2500; neighbours 5 Zr at 2.17–2.27 Å
Volume 27.8 Å³ per formula unit, formation energy −318 kJ/mol
Same arrangement of atoms: SrO, ErO, HoO, YbSe

Li3CrCPO7
Space group P2_1 (No. 4), 26 atoms in the conventional cell
Cell: a = 5.028 Å, b = 6.396 Å, c = 8.507 Å, β = 92.21 °
Li ×2 at 0.9476 0.5258 0.0069; neighbours 5 O at 1.95–2.25 Å
Li ×2 at 0.5635 0.1278 0.2053; neighbours 4 O at 1.95–2.14 Å
Li ×2 at 0.5668 0.3926 0.5317; neighbours 4 O at 1.90–2.22 Å
Cr ×2 at 0.9809 0.7638 0.2740; neighbours 5 O at 2.00–2.30 Å
P ×2 at 0.0618 0.2600 0.3430; neighbours 4 O at 1.53–1.55 Å
C ×2 at 0.4443 0.7416 0.1031; neighbours 3 O at 1.27–1.30 Å
O ×2 at 0.6028 0.6754 0.0023; neighbours 1 C at 1.27 Å, 2 Li at 1.95–1.98 Å
O ×2 at 0.1922 0.7578 0.0661; neighbours 1 C at 1.30 Å, 2 Li at 1.95–1.98 Å, 1 Cr at 2.10 Å
O ×2 at 0.9447 0.0763 0.2443; neighbours 1 P at 1.55 Å, 2 Li at 1.96–2.25 Å, 1 Cr at 2.02 Å
O ×2 at 0.0153 0.4555 0.2427; neighbours 1 P at 1.53 Å, 1 Cr at 2.00 Å, 1 Li at 2.07 Å
O ×2 at 0.5276 0.7989 0.2419; neighbours 1 C at 1.29 Å, 2 Li at 2.09–2.14 Å, 1 Cr at 2.30 Å
O ×2 at 0.3573 0.2168 0.3835; neighbours 1 P at 1.54 Å, 3 Li at 1.95–2.22 Å
O ×2 at 0.9101 0.2822 0.4948; neighbours 1 P at 1.53 Å, 1 Li at 1.90 Å, 1 Cr at 2.02 Å
Volume 136.7 Å³ per formula unit, formation energy −2847 kJ/mol

Dy2PdGe6
Space group Cmce (No. 64), 72 atoms in the conventional cell
Cell: a = 8.123 Å, b = 8.006 Å, c = 21.418 Å
Dy ×16 at 0.2512 0.6245 0.0817; neighbours 10 Ge at 2.94–3.35 Å, 2 Pd at 3.13 Å, 6 Dy at 4.00–4.08 Å
Ge ×16 at 0.7765 0.3740 0.1928; neighbours 3 Ge at 2.49–2.54 Å, 1 Pd at 2.49 Å, 2 Dy at 3.11 Å
Ge ×8 at 0.5000 0.3816 0.4575; neighbours 2 Ge at 2.51–2.63 Å, 6 Dy at 2.94–3.35 Å
Ge ×8 at 0.5000 0.3678 0.0287; neighbours 1 Pd at 2.43 Å, 2 Ge at 2.45–2.51 Å, 6 Dy at 3.04–3.11 Å
Ge ×8 at 0.5000 0.1522 0.3076; neighbours 1 Pd at 2.48 Å, 3 Ge at 2.50–2.54 Å, 2 Dy at 3.12 Å
Ge ×8 at 0.5000 0.0958 0.1930; neighbours 1 Pd at 2.48 Å, 3 Ge at 2.50–2.54 Å, 2 Dy at 3.15 Å
Pd ×8 at 0.5000 0.3735 0.1422; neighbours 5 Ge at 2.43–2.49 Å, 4 Dy at 3.13 Å
Volume 174.1 Å³ per formula unit, formation energy −561 kJ/mol

DyAlSi
Space group I4_1md (No. 109), 12 atoms in the conventional cell
Cell: a = 4.073 Å, c = 14.405 Å
Dy ×4 at 0.5000 0.5000 0.3761; neighbours 6 Si at 3.11–3.18 Å, 6 Al at 3.12–3.14 Å, 8 Dy at 4.07–4.14 Å
Al ×4 at 0.5000 0.0000 0.0421; neighbours 3 Si at 2.37 Å, 6 Dy at 3.12–3.14 Å
Si ×4 at 0.0000 0.0000 0.4568; neighbours 3 Al at 2.37 Å, 6 Dy at 3.11–3.18 Å
Volume 59.7 Å³ per formula unit, formation energy −190 kJ/mol
Same arrangement of atoms: GdAlSi, ThIrSi, CeGaGe, CeAlGe

ZnNi2O5
Space group P1 (No. 1), 16 atoms in the conventional cell
Cell: a = 2.989 Å, b = 5.618 Å, c = 9.761 Å, α = 84.56 °, β = 84.54 °, γ = 81.53 °
Zn ×1 at 0.3852 0.3302 0.6897; neighbours 5 O at 1.94–2.30 Å
Zn ×1 at 0.6307 0.6644 0.3117; neighbours 5 O at 1.94–2.24 Å
Ni ×1 at 0.7518 0.6155 0.8920; neighbours 6 O at 1.84–1.98 Å
Ni ×1 at 0.2584 0.3871 0.1108; neighbours 6 O at 1.84–2.03 Å
Ni ×1 at 0.2316 0.1373 0.3922; neighbours 6 O at 1.85–2.13 Å
Ni ×1 at 0.7595 0.8620 0.6035; neighbours 6 O at 1.95–2.10 Å
O ×1 at 0.1887 0.4395 0.2957; neighbours 2 Ni at 1.84 Å, 2 Zn at 1.94–1.98 Å
O ×1 at 0.8231 0.5494 0.7096; neighbours 2 Ni at 1.84–1.95 Å, 2 Zn at 1.94–1.96 Å
O ×1 at 0.3090 0.3956 0.9200; neighbours 3 Ni at 1.85–1.95 Å, 1 Zn at 2.30 Å
O ×1 at 0.6809 0.6140 0.0855; neighbours 3 Ni at 1.88–2.01 Å, 1 Zn at 2.24 Å
O ×1 at 0.3106 0.8212 0.4695; neighbours 3 Ni at 1.85–2.01 Å, 1 Zn at 1.95 Å
O ×1 at 0.6411 0.2053 0.5135; neighbours 3 Ni at 1.88–2.04 Å, 1 Zn at 1.96 Å
O ×1 at 0.1948 0.9734 0.7344; neighbours 1 O at 1.42 Å, 2 Ni at 2.07–2.10 Å, 1 Zn at 2.16 Å
O ×1 at 0.8375 0.0289 0.2676; neighbours 1 O at 1.43 Å, 2 Ni at 1.97–2.13 Å, 1 Zn at 2.22 Å
O ×1 at 0.8384 0.1521 0.1328; neighbours 1 O at 1.43 Å, 2 Ni at 1.94–2.03 Å
O ×1 at 0.1930 0.8478 0.8678; neighbours 1 O at 1.42 Å, 2 Ni at 1.97 Å
Volume 80.4 Å³ per formula unit, formation energy −756 kJ/mol

EuDyV4O12
Space group P4/mmm (No. 123), 18 atoms in the conventional cell
Cell: a = 5.233 Å, c = 7.402 Å
Eu ×1 at 0.0000 0.0000 0.5000; neighbours 12 O at 2.62 Å
Dy ×1 at 0.5000 0.5000 0.0000; neighbours 12 O at 2.60 Å
V ×4 at 0.0000 0.5000 0.7507; neighbours 6 O at 1.85 Å
O ×8 at 0.2508 0.2508 0.2484; neighbours 2 V at 1.85 Å, 1 Dy at 2.60 Å, 1 Eu at 2.63 Å
O ×2 at 0.0000 0.5000 0.5000; neighbours 2 V at 1.86 Å, 2 Eu at 2.62 Å
O ×2 at 0.0000 0.5000 0.0000; neighbours 2 V at 1.85 Å, 2 Dy at 2.62 Å
Volume 202.7 Å³ per formula unit, formation energy −4626 kJ/mol
Same arrangement of atoms: KLaFe4O12, SrNi4SmO12, NaNdMn4O12, BaNi4NdO12